Crystal structures (calculated, from a machine-learned potential, ±0.03 eV per atom)

### Co2O3F
Space group Amm2 (No. 38), 60 atoms in the conventional cell
Cell: a = 14.484 Å, b = 5.972 Å, c = 6.254 Å
Co ×4 at 0.3996 0.0000 0.9948
Co ×4 at 0.8001 0.0000 0.9867
Co ×2 at 0.0000 0.0000 0.9874
Co ×2 at 0.5000 0.0000 0.4707
Co ×4 at 0.8991 0.0000 0.5181
Co ×4 at 0.7009 0.0000 0.5167
O ×4 at 0.8978 0.0000 0.8048
O ×4 at 0.7011 0.0000 0.8062
O ×8 at 0.3991 0.8046 0.4909
O ×4 at 0.0000 0.8032 0.5082
O ×8 at 0.1999 0.8037 0.5075
O ×2 at 0.5000 0.0000 0.1808
F ×2 at 0.5000 0.0000 0.7724
F ×4 at 0.8977 0.0000 0.2044
F ×4 at 0.7056 0.0000 0.2074
Volume 54.1 Å³ per formula unit, formation energy -7.42 eV per formula unit

### Co3O2F4
Space group P-1 (No. 2), 18 atoms in the conventional cell
Cell: a = 4.599 Å, b = 5.568 Å, c = 7.588 Å, α = 86.91 °, β = 86.81 °, γ = 87.15 °
Co ×2 at 0.5224 0.1487 0.8261
Co ×1 at 0.5000 0.5000 0.5000
Co ×1 at 0.0000 0.0000 0.5000
Co ×2 at 0.0256 0.3209 0.1563
O ×2 at 0.7019 0.1882 0.6073
O ×2 at 0.6991 0.8600 0.9447
F ×2 at 0.7982 0.0484 0.2674
F ×2 at 0.8098 0.6944 0.6028
F ×2 at 0.8015 0.3688 0.9353
F ×2 at 0.7131 0.5353 0.2567
Volume 96.7 Å³ per formula unit, formation energy -16.01 eV per formula unit

### CoOF
Space group Pm (No. 6), 18 atoms in the conventional cell
Cell: a = 4.557 Å, b = 2.965 Å, c = 13.639 Å, β = 94.93 °
Co ×1 at 0.9426 0.0000 0.9996
Co ×1 at 0.9893 0.0000 0.6656
Co ×1 at 0.0294 0.0000 0.3339
Co ×1 at 0.4685 0.5000 0.8312
Co ×1 at 0.5122 0.5000 0.4998
Co ×1 at 0.5582 0.5000 0.1675
O ×1 at 0.7878 0.5000 0.0661
O ×1 at 0.7287 0.0000 0.2393
O ×1 at 0.6661 0.0000 0.8932
O ×1 at 0.6967 0.0000 0.5656
O ×1 at 0.3291 0.0000 0.4332
O ×1 at 0.2787 0.0000 0.7666
F ×1 at 0.7861 0.5000 0.7293
F ×1 at 0.8384 0.5000 0.4024
F ×1 at 0.2933 0.0000 0.1030
F ×1 at 0.1765 0.5000 0.9371
F ×1 at 0.1908 0.5000 0.6007
F ×1 at 0.2278 0.5000 0.2660
Volume 30.6 Å³ per formula unit, formation energy -4.63 eV per formula unit

### Co3OF5
Space group P1 (No. 1), 18 atoms in the conventional cell
Cell: a = 5.574 Å, b = 5.576 Å, c = 7.250 Å, α = 73.29 °, β = 73.44 °, γ = 71.56 °
Co ×1 at 0.3352 0.3418 0.1634
Co ×1 at 0.3374 0.3459 0.6724
Co ×1 at 0.6623 0.6692 0.3403
Co ×1 at 0.6465 0.6552 0.8199
Co ×1 at 0.9959 0.0064 0.5011
Co ×1 at 0.0292 0.9659 0.9976
O ×1 at 0.5694 0.5686 0.6352
O ×1 at 0.3008 0.7022 0.9994
F ×1 at 0.0227 0.6430 0.6727
F ×1 at 0.3593 0.9758 0.3309
F ×1 at 0.4346 0.4323 0.3708
F ×1 at 0.0986 0.1077 0.7054
F ×1 at 0.7659 0.7669 0.0272
F ×1 at 0.2259 0.2280 0.9697
F ×1 at 0.8972 0.9076 0.2915
F ×1 at 0.6325 0.0278 0.6723
F ×1 at 0.9697 0.3680 0.3322
F ×1 at 0.7169 0.2878 0.9982
Volume 100.0 Å³ per formula unit, formation energy -18.44 eV per formula unit